## Relaxed crystal structure (calculated, from a machine-learned potential, ±0.05 eV per atom)

### NaMgAl3H4Si8O24
Space group P1 (No. 1), 41 atoms in the conventional cell
Cell: a = 5.179 Å, b = 8.973 Å, c = 9.617 Å, α = 98.53 °, β = 99.37 °, γ = 90.11 °
Na ×1 at 0.4629 0.0617 0.4674; neighbours 9 O at 2.37–2.99 Å
Mg ×1 at 0.4968 0.1634 0.0325; neighbours 6 O at 2.03–2.09 Å
Al ×1 at 0.9978 0.3343 0.0317; neighbours 6 O at 1.88–1.93 Å
Al ×1 at 0.5018 0.8311 0.0294; neighbours 6 O at 1.84–1.98 Å
Al ×1 at 0.0022 0.6603 0.0281; neighbours 6 O at 1.87–1.96 Å
Si ×1 at 0.3927 0.3775 0.3187; neighbours 4 O at 1.60–1.63 Å
Si ×1 at 0.9011 0.8739 0.3119; neighbours 4 O at 1.61 Å
Si ×1 at 0.5993 0.2875 0.7472; neighbours 4 O at 1.59–1.64 Å
Si ×1 at 0.1101 0.7828 0.7460; neighbours 4 O at 1.60–1.64 Å
Si ×1 at 0.6085 0.6249 0.7437; neighbours 4 O at 1.60–1.63 Å
Si ×1 at 0.0904 0.1267 0.7478; neighbours 4 O at 1.60–1.63 Å
Si ×1 at 0.4018 0.7132 0.3150; neighbours 4 O at 1.60–1.63 Å
Si ×1 at 0.9004 0.2204 0.3160; neighbours 4 O at 1.59–1.63 Å
H ×1 at 0.2140 0.0006 0.1390; neighbours 1 O at 0.96 Å
H ×1 at 0.7660 0.9658 0.9022; neighbours 1 O at 0.96 Å
H ×1 at 0.7140 0.5190 0.1399; neighbours 1 O at 0.96 Å
H ×1 at 0.2823 0.4788 0.9161; neighbours 1 O at 0.96 Å
O ×1 at 0.4020 0.9989 0.1496; neighbours 1 H at 0.96 Å, 1 Al at 1.88 Å, 1 Mg at 2.09 Å, 1 Na at 2.99 Å
O ×1 at 0.5880 0.9671 0.9181; neighbours 1 H at 0.96 Å, 1 Al at 1.84 Å, 1 Mg at 2.03 Å
O ×1 at 0.1650 0.7996 0.3808; neighbours 2 Si at 1.61 Å, 1 Na at 2.76 Å
O ×1 at 0.3459 0.6981 0.1426; neighbours 1 Si at 1.62 Å, 2 Al at 1.93–1.98 Å
O ×1 at 0.6441 0.2832 0.3799; neighbours 2 Si at 1.62 Å, 1 Na at 2.51 Å
O ×1 at 0.8595 0.2125 0.1474; neighbours 1 Si at 1.59 Å, 1 Al at 1.89 Å, 1 Mg at 2.03 Å
O ×1 at 0.8552 0.6778 0.6798; neighbours 2 Si at 1.60 Å
O ×1 at 0.6629 0.6665 0.9174; neighbours 1 Si at 1.63 Å, 2 Al at 1.91–1.97 Å
O ×1 at 0.3367 0.1825 0.6810; neighbours 2 Si at 1.63 Å, 1 Na at 2.37 Å
O ×1 at 0.1328 0.1748 0.9166; neighbours 1 Si at 1.60 Å, 1 Al at 1.88 Å, 1 Mg at 2.04 Å
O ×1 at 0.8251 0.1979 0.6716; neighbours 2 Si at 1.63 Å, 1 Na at 2.64 Å
O ×1 at 0.6630 0.3035 0.9165; neighbours 1 Si at 1.59 Å, 1 Al at 1.90 Å, 1 Mg at 2.07 Å
O ×1 at 0.3560 0.7125 0.6801; neighbours 2 Si at 1.60 Å
O ×1 at 0.1619 0.7870 0.9190; neighbours 1 Si at 1.64 Å, 2 Al at 1.91–1.93 Å
O ×1 at 0.1583 0.3199 0.3923; neighbours 2 Si at 1.61 Å, 1 Na at 2.92 Å
O ×1 at 0.3292 0.3397 0.1488; neighbours 1 Si at 1.60 Å, 1 Al at 1.89 Å, 1 Mg at 2.07 Å
O ×1 at 0.6551 0.8244 0.3802; neighbours 2 Si at 1.61 Å, 1 Na at 2.44 Å
O ×1 at 0.8456 0.8246 0.1412; neighbours 1 Si at 1.61 Å, 2 Al at 1.93–1.96 Å
O ×1 at 0.4538 0.5550 0.3708; neighbours 2 Si at 1.60 Å
O ×1 at 0.9487 0.0534 0.3625; neighbours 2 Si at 1.62–1.63 Å, 2 Na at 2.69–2.86 Å
O ×1 at 0.5520 0.4475 0.6930; neighbours 2 Si at 1.60 Å
O ×1 at 0.0546 0.9470 0.7011; neighbours 2 Si at 1.61 Å
O ×1 at 0.8989 0.5193 0.1370; neighbours 1 H at 0.96 Å, 2 Al at 1.89–1.93 Å
O ×1 at 0.0998 0.4820 0.9244; neighbours 1 H at 0.96 Å, 2 Al at 1.87–1.92 Å
Volume 436.0 Å³ per formula unit, formation energy -120.01 eV per formula unit